## Reactions of solids, 0 K (calculated, machine-learned potential)

4 GdN + 3 HfBr4 ⟶ 4 GdBr3 + Hf3N4   -9.93 ± 0.8 eV
LiI + CsBr ⟶ LiBr + CsI   -0.21 ± 0.03 eV
2 SrSe + ZrCl4 ⟶ 2 SrCl2 + ZrSe2   -2.15 ± 0.3 eV
3 Li2Se + 2 YF3 ⟶ 6 LiF + Y2Se3   -0.50 ± 0.5 eV
3 ZnBr2 + 2 YN ⟶ Zn3N2 + 2 YBr3   0.14 ± 0.4 eV
Li2S + 2 AgCl ⟶ 2 LiCl + Ag2S   -1.53 ± 0.16 eV
2 CsCl + MgI2 ⟶ 2 CsI + MgCl2   -0.88 ± 0.05 eV
4 GdBr3 + 3 ZrCl4 ⟶ 4 GdCl3 + 3 ZrBr4   0.57 ± 0.2 eV
6 Na2S + Hf3N4 ⟶ 4 Na3N + 3 HfS2   22.71 ± 0.9 eV
3 MgBr2 + Nd2O3 ⟶ 3 MgO + 2 NdBr3   -1.57 ± 0.2 eV

* * *

## Mixtures of solids and their lowest-energy products at 0 K

GdN + EuN: no products of lower energy found
CdS + Np2S5: no products of lower energy found
ZnSe + Cr2Se3 ⟶ ZnCr2Se4   -16 ± 20 kJ/mol
RuO2 + Os: no products of lower energy found
WBr4 + DyBr3: no products of lower energy found
NdBr3 + Bi: no products of lower energy found
Al2Se3 + Os: no products of lower energy found
2 NiO + Sn ⟶ 2 Ni + SnO2   -104 ± 10 kJ/mol

* * *

## Reactions of solids, 0 K

4 GdN + 3 HfSe2 = 2 Gd2Se3 + Hf3N4   -6.18 ± 0.6 eV
2 Y2Se3 + 3 HfBr4 = 4 YBr3 + 3 HfSe2   -4.40 ± 0.8 eV
3 MgS + 2 ScBr3 = 3 MgBr2 + Sc2S3   -1.78 ± 0.3 eV
3 MgBr2 + Gd2Te3 = 3 MgTe + 2 GdBr3   0.86 ± 0.4 eV
MgI2 + SrF2 = MgF2 + SrI2   -0.99 ± 0.04 eV
Ca3N2 + 2 YBr3 = 3 CaBr2 + 2 YN   -7.10 ± 0.4 eV
6 CsBr + Sc2O3 = 3 Cs2O + 2 ScBr3   19.52 ± 0.3 eV
2 Li2S + ZrI4 = 4 LiI + ZrS2   -2.08 ± 0.3 eV
3 BeBr2 + 2 ScF3 = 3 BeF2 + 2 ScBr3   -1.65 ± 0.12 eV
2 GaCl3 + Nd2S3 = Ga2S3 + 2 NdCl3   -2.92 ± 0.3 eV

* * *

## Crystal structures of Na3GdP2O8 (±2 kcal/mol)

a) P-1, 167.3 Å³ per formula unit, relative energy 0.0 kcal/mol; a = 5.281 Å, b = 13.807 Å, c = 14.013 Å, α = 91.1 °, β = 100.8 °, γ = 90.0 °
   Na: 6 to 8 O at 2.24–3.03 Å
   Gd: 8 to 9 O at 2.28–3.17 Å
   P: 4 O at 1.52–1.55 Å
   O: 1 P at 1.52–1.55 Å, 0 to 3 Gd at 2.28–3.17 Å, 1 to 4 Na at 2.24–3.03 Å
b) C2/c, 167.3 Å³ per formula unit, relative energy 0.0 kcal/mol; a = 27.534 Å, b = 5.281 Å, c = 13.806 Å, β = 91.1 °
   Na: 6 to 8 O at 2.24–3.03 Å
   Gd: 8 to 9 O at 2.28–3.15 Å
   P: 4 O at 1.52–1.55 Å
   O: 1 P at 1.52–1.55 Å, 1 to 4 Na at 2.24–3.03 Å, 0 to 3 Gd at 2.28–3.15 Å

* * *

## Crystal structures of Na5GdO4 (±7 meV/atom)

a) Pmn2_1, 152.4 Å³ per formula unit, relative energy 43 meV/atom; a = 8.369 Å, b = 6.006 Å, c = 6.064 Å
   Na: 4 O at 2.24–2.84 Å
   Gd: 4 O at 2.16–2.18 Å
   O: 1 Gd at 2.16–2.18 Å, 5 Na at 2.24–2.84 Å
b) Pbca, 159.1 Å³ per formula unit, relative energy 0 meV/atom; a = 10.775 Å, b = 10.875 Å, c = 10.862 Å
   Na: 4 O at 2.28–2.57 Å
   Gd: 4 O at 2.15–2.19 Å
   O: 1 Gd at 2.15–2.19 Å, 5 Na at 2.28–2.57 Å
c) Pbca, 162.8 Å³ per formula unit, relative energy 54 meV/atom; a = 6.011 Å, b = 18.853 Å, c = 11.490 Å
   Na: 3 to 5 O at 2.19–2.60 Å
   Gd: 4 O at 2.15–2.21 Å
   O: 1 Gd at 2.15–2.21 Å, 3 to 5 Na at 2.19–2.60 Å
d) Pmmn, 162.1 Å³ per formula unit, relative energy 19 meV/atom; a = 7.513 Å, b = 7.815 Å, c = 5.521 Å
   Na: 4 O at 2.29–2.61 Å
   Gd: 4 O at 2.15–2.18 Å
   O: 1 Gd at 2.15–2.18 Å, 5 Na at 2.29–2.61 Å

* * *

## Relaxed crystal structure (±0.03 eV per atom)

Na5GdO4
Space group Pmn2_1 (No. 31), 20 atoms in the conventional cell
Cell: a = 8.369 Å, b = 6.006 Å, c = 6.064 Å
Na ×4 at 0.6888 0.4042 0.0470; neighbours 4 O at 2.24–2.77 Å
Na ×4 at 0.3124 0.9072 0.2310; neighbours 4 O at 2.29–2.84 Å
Na ×2 at 0.0000 0.1588 0.2813; neighbours 4 O at 2.34–2.37 Å
Gd ×2 at 0.0000 0.6569 0.0127; neighbours 4 O at 2.16–2.18 Å
O ×2 at 0.0000 0.7706 0.3508; neighbours 1 Gd at 2.16 Å, 5 Na at 2.24–2.84 Å
O ×2 at 0.5000 0.6946 0.4236; neighbours 1 Gd at 2.18 Å, 5 Na at 2.34–2.77 Å
O ×4 at 0.7352 0.2464 0.3916; neighbours 1 Gd at 2.18 Å, 5 Na at 2.29–2.39 Å
Volume 152.4 Å³ per formula unit, formation energy -19.70 eV per formula unit